## Relaxed crystal structures (calculated, from a machine-learned potential, ±0.05 eV per atom)

### CsMg6Al
Space group Amm2 (No. 38), 16 atoms in the conventional cell
Cell: a = 4.887 Å, b = 6.225 Å, c = 17.956 Å
Cs ×2 at 0.5000 0.0000 0.7085; neighbours 2 Al at 4.04 Å, 8 Mg at 4.07–4.35 Å, 2 Cs at 4.89 Å
Mg ×4 at 0.5000 0.7583 0.4336; neighbours 1 Al at 2.85 Å, 8 Mg at 3.01–3.22 Å, 1 Cs at 4.35 Å
Mg ×4 at 0.0000 0.7522 0.5455; neighbours 2 Al at 2.92 Å, 6 Mg at 3.09–3.37 Å, 2 Cs at 4.11 Å
Mg ×2 at 0.0000 0.0000 0.3785; neighbours 8 Mg at 3.04–3.37 Å
Mg ×2 at 0.0000 0.5000 0.3896; neighbours 8 Mg at 3.03–3.21 Å, 2 Cs at 4.07 Å
Al ×2 at 0.5000 0.5000 0.5647; neighbours 6 Mg at 2.85–2.92 Å, 2 Cs at 4.04 Å
Volume 273.1 Å³ per formula unit, formation energy 1.65 eV per formula unit

### CAsOF4
Space group P-1 (No. 2), 28 atoms in the conventional cell
Cell: a = 4.945 Å, b = 8.532 Å, c = 12.270 Å, α = 100.61 °, β = 90.26 °, γ = 90.06 °
As ×2 at 0.5421 0.7214 0.0479; neighbours 4 F at 1.68–1.78 Å
As ×2 at 0.4578 0.2027 0.4657; neighbours 4 F at 1.68–1.78 Å
C ×2 at 0.2701 0.8148 0.8636; neighbours 1 O at 1.12 Å
C ×2 at 0.7373 0.4061 0.6611; neighbours 1 O at 1.13 Å
O ×2 at 0.1499 0.8607 0.7982; neighbours 1 C at 1.12 Å
O ×2 at 0.8439 0.4987 0.7239; neighbours 1 C at 1.13 Å
F ×2 at 0.3675 0.8792 0.1142; neighbours 1 As at 1.68 Å
F ×2 at 0.6287 0.3368 0.4077; neighbours 1 As at 1.68 Å
F ×2 at 0.8142 0.8364 0.0160; neighbours 1 As at 1.75 Å
F ×2 at 0.1808 0.3281 0.5034; neighbours 1 As at 1.75 Å
F ×2 at 0.6930 0.6667 0.1589; neighbours 1 As at 1.69 Å
F ×2 at 0.3104 0.0992 0.3508; neighbours 1 As at 1.68 Å
F ×2 at 0.2671 0.5866 0.0478; neighbours 1 As at 1.78 Å
F ×2 at 0.7345 0.0684 0.4590; neighbours 1 As at 1.78 Å
Volume 127.2 Å³ per formula unit, formation energy -10.65 eV per formula unit

### CaMg6Cd
Space group Amm2 (No. 38), 16 atoms in the conventional cell
Cell: a = 5.135 Å, b = 6.515 Å, c = 11.611 Å
Ca ×2 at 0.0000 0.5000 0.3224; neighbours 2 Cd at 3.20 Å, 10 Mg at 3.26–3.38 Å
Mg ×4 at 0.0000 0.2498 0.0774; neighbours 8 Mg at 3.12–3.45 Å, 2 Cd at 3.18 Å, 2 Ca at 3.28–3.38 Å
Mg ×2 at 0.0000 0.0000 0.3393; neighbours 10 Mg at 3.18–3.45 Å, 2 Ca at 3.26 Å
Mg ×4 at 0.5000 0.7556 0.4246; neighbours 8 Mg at 3.12–3.36 Å, 2 Cd at 3.14–3.52 Å, 2 Ca at 3.28 Å
Mg ×2 at 0.5000 0.0000 0.1761; neighbours 10 Mg at 3.19–3.36 Å, 2 Cd at 3.26 Å
Cd ×2 at 0.5000 0.5000 0.1577; neighbours 10 Mg at 3.14–3.52 Å, 2 Ca at 3.20 Å
Volume 194.2 Å³ per formula unit, formation energy -0.13 eV per formula unit

### Mn2NiPtSb2
Space group R3m (No. 160), 18 atoms in the conventional cell
Cell: a = 4.363 Å, c = 20.164 Å
Mn ×3 at 0.0000 0.0000 0.0923; neighbours 1 Ni at 2.51 Å, 3 Pt at 2.56 Å, 3 Mn at 2.80 Å, 6 Sb at 3.02–3.46 Å
Mn ×3 at 0.3333 0.6667 0.1528; neighbours 4 Sb at 2.77–2.88 Å, 3 Mn at 2.80 Å, 3 Ni at 2.83 Å, 3 Pt at 3.04 Å
Ni ×3 at 0.0000 0.0000 0.2170; neighbours 4 Mn at 2.51–2.83 Å, 4 Sb at 2.52–2.54 Å
Sb ×3 at 0.6667 0.3333 0.2098; neighbours 3 Ni at 2.52 Å, 6 Mn at 2.77–3.46 Å, 1 Pt at 2.84 Å
Sb ×3 at 0.3333 0.6667 0.0099; neighbours 1 Ni at 2.54 Å, 3 Pt at 2.79 Å, 4 Mn at 2.88–3.02 Å
Pt ×3 at 0.6667 0.3333 0.0688; neighbours 6 Mn at 2.56–3.04 Å, 4 Sb at 2.79–2.84 Å
Volume 110.8 Å³ per formula unit, formation energy -1.58 eV per formula unit
Same arrangement of atoms: CrMn2NiSb2

### Hf2CH
Space group R-3m (No. 166), 12 atoms in the conventional cell
Cell: a = 3.284 Å, c = 15.549 Å
Hf ×6 at 0.6667 0.3333 0.0883; neighbours 3 C at 2.25 Å, 3 H at 2.34 Å
H ×3 at 0.6667 0.3333 0.3333; neighbours 6 Hf at 2.34 Å
C ×3 at 0.3333 0.6667 0.1667; neighbours 6 Hf at 2.25 Å
Volume 48.4 Å³ per formula unit, formation energy -2.95 eV per formula unit
Same arrangement of atoms: NaLaSe2, LiRhO2, NaHoS2, MgNiO2

### NaSr2Sn6As6
Space group C2/m (No. 12), 30 atoms in the conventional cell
Cell: a = 7.114 Å, b = 12.321 Å, c = 9.313 Å, β = 104.75 °
Na ×2 at 0.0000 0.0000 0.0000; neighbours 6 As at 3.08 Å, 6 Sr at 4.11 Å
Sr ×4 at 0.5000 0.1667 0.0000; neighbours 6 As at 3.11 Å, 6 Sn at 4.10 Å, 3 Sr at 4.11 Å, 3 Na at 4.11 Å
Sn ×8 at 0.7924 0.3318 0.3728; neighbours 3 As at 2.73 Å, 3 Sn at 3.28 Å, 2 Sr at 4.10 Å
Sn ×4 at 0.7884 0.0000 0.3744; neighbours 3 As at 2.74 Å, 3 Sn at 3.30 Å, 2 Sr at 4.12 Å
As ×4 at 0.0963 0.5000 0.7781; neighbours 3 Sn at 2.73 Å, 1 Na at 3.08 Å, 2 Sr at 3.11 Å
As ×8 at 0.0910 0.1647 0.7780; neighbours 3 Sn at 2.73 Å, 1 Na at 3.08 Å, 2 Sr at 3.11 Å
Volume 394.7 Å³ per formula unit, formation energy -7.99 eV per formula unit

* * *

## Relaxed crystal structure

### K3Ru
Space group Immm (No. 71), 8 atoms in the conventional cell
Cell: a = 6.053 Å, b = 6.077 Å, c = 8.588 Å
K ×4 at 0.0000 0.5000 0.7509; neighbours 4 Ru at 3.71–3.72 Å, 10 K at 3.72–4.31 Å
K ×2 at 0.5000 0.5000 0.5000; neighbours 8 K at 3.72 Å, 6 Ru at 4.29 Å
Ru ×2 at 0.5000 0.5000 0.0000; neighbours 14 K at 3.71–4.29 Å
Volume 158.0 Å³ per formula unit, formation energy 4.54 eV per formula unit